Cs2KQCl6 in Fm-3m (No. 225): Q = Ce, Pr, Nd, Eu, Tb and Ho (computed, machine-learned potential, ±0.03 eV/atom)

compound,a (Å),volume per formula unit (Å³),Q–Cl distance (Å),energy of formation (eV/atom)
Cs2KCeCl6,11.282,359.0,2.72,-2.469
Cs2KPrCl6,11.249,355.9,2.70,-2.458
Cs2KNdCl6,11.218,353.0,2.69,-2.464
Cs2KEuCl6,11.130,344.7,2.65,-2.377
Cs2KTbCl6,11.092,341.2,2.62,-2.482
Cs2KHoCl6,11.047,337.0,2.60,-2.497

---

Cs2KGaQ6 in Fm-3m (No. 225): Q = F, Br and I (±3 kJ/mol per atom)

Cs2KGaF6: a 8.906 Å; Q–Ga distance 1.89 Å; formation energy from the elements -3009 kJ/mol. Cs2KGaBr6: a 11.135 Å; Q–Ga distance 2.51 Å; formation energy from the elements -1562 kJ/mol. Cs2KGaI6: a 12.029 Å; Q–Ga distance 2.75 Å; formation energy from the elements -1177 kJ/mol.

---

Cs2KInA6 in Fm-3m (No. 225): A = F, Br and I (±0.03 eV per atom)

compound   a (Å)   volume per formula unit (Å³)  A–In distance (Å)  formation energy from the elements (eV per formula unit)
Cs2KInF6   9.181   193.5                         2.06               -30.12
Cs2KInBr6  11.372  367.7                         2.64               -16.56
Cs2KInI6   12.246  459.1                         2.87               -12.71